Polymorphs of LiTi6O12 (computed, ±3 kcal/mol)

A) P2_1, 206.3 Å³ per formula unit, energy above the lowest 10.4 kcal/mol; a = 5.758 Å, b = 9.434 Å, c = 7.691 Å, β = 99.0 °
   Li: 4 O at 1.84–2.12 Å
   Ti: 6 O at 1.87–2.10 Å
   O: 3 Ti at 1.87–2.10 Å, 0 to 1 Li at 1.84–2.12 Å

B) Pc, 200.2 Å³ per formula unit, energy above the lowest 0.0 kcal/mol; a = 4.857 Å, b = 5.888 Å, c = 14.019 Å, β = 93.0 °
   Li: 4 O at 1.81–2.01 Å
   Ti: 6 O at 1.85–2.09 Å, 0 to 1 Ti at 2.89 Å
   O: 3 Ti at 1.85–2.09 Å, 0 to 1 Li at 1.81–2.01 Å